Crystal structures (computed, ±0.05 eV/atom)

ScNbSiS2O12
Space group Cc (No. 9), 204 atoms in the conventional cell
Cell: a = 15.156 Å, b = 8.769 Å, c = 22.310 Å, β = 90.03 °
Sc ×4 at 0.4969 0.4952 0.3627; neighbours 6 O at 1.90–2.20 Å
Sc ×4 at 0.3334 0.9990 0.6915; neighbours 6 O at 1.95–2.16 Å
Sc ×4 at 0.6687 0.9902 0.0257; neighbours 6 O at 1.93–2.15 Å
Nb ×4 at 0.9900 0.9970 0.6434; neighbours 6 O at 1.81–2.17 Å
Nb ×4 at 0.3350 0.9825 0.9745; neighbours 6 O at 1.80–2.15 Å
Nb ×4 at 0.6641 0.0094 0.3079; neighbours 6 O at 1.85–2.08 Å
Si ×4 at 0.8567 0.8598 0.2528; neighbours 4 O at 1.56–1.70 Å
Si ×4 at 0.3309 0.2891 0.5860; neighbours 4 O at 1.56–1.70 Å
Si ×4 at 0.5247 0.8555 0.9162; neighbours 4 O at 1.56–1.70 Å
S ×4 at 0.5089 0.7843 0.2498; neighbours 4 O at 1.43–1.50 Å
S ×4 at 0.6378 0.3599 0.2529; neighbours 4 O at 1.44–1.51 Å
S ×4 at 0.4719 0.8511 0.5816; neighbours 4 O at 1.44–1.50 Å
S ×4 at 0.1886 0.8739 0.5838; neighbours 4 O at 1.45–1.49 Å
S ×4 at 0.6711 0.2787 0.9173; neighbours 4 O at 1.44–1.50 Å
S ×4 at 0.8051 0.8404 0.9171; neighbours 4 O at 1.44–1.49 Å
O ×4 at 0.5084 0.6959 0.3038; neighbours 1 S at 1.43 Å, 1 Sc at 2.20 Å
O ×4 at 0.1053 0.9082 0.3106; neighbours 1 S at 1.44 Å, 1 Sc at 2.15 Å
O ×4 at 0.4164 0.4104 0.3064; neighbours 1 Si at 1.56 Å, 1 Sc at 1.90 Å
O ×4 at 0.5263 0.3135 0.6965; neighbours 1 S at 1.49 Å, 1 Nb at 2.07 Å
O ×4 at 0.8989 0.0504 0.6915; neighbours 1 Si at 1.70 Å, 1 Nb at 1.81 Å
O ×4 at 0.5716 0.6268 0.7052; neighbours 1 S at 1.47 Å, 1 Nb at 2.17 Å
O ×4 at 0.3192 0.1780 0.6400; neighbours 1 Si at 1.56 Å, 1 Sc at 1.96 Å
O ×4 at 0.4393 0.9240 0.6350; neighbours 1 S at 1.44 Å, 1 Sc at 2.14 Å
O ×4 at 0.2526 0.8709 0.6320; neighbours 1 S at 1.45 Å, 1 Sc at 2.13 Å
O ×4 at 0.3460 0.8190 0.0238; neighbours 1 Si at 1.70 Å, 1 Nb at 1.81 Å
O ×4 at 0.2262 0.0541 0.0297; neighbours 1 S at 1.48 Å, 1 Nb at 2.15 Å
O ×4 at 0.4105 0.1251 0.0303; neighbours 1 S at 1.49 Å, 1 Nb at 2.10 Å
O ×4 at 0.6717 0.1944 0.9725; neighbours 1 S at 1.44 Å, 1 Sc at 2.15 Å
O ×4 at 0.7770 0.9238 0.9695; neighbours 1 S at 1.44 Å, 1 Sc at 2.15 Å
O ×4 at 0.5870 0.9095 0.9676; neighbours 1 Si at 1.56 Å, 1 Sc at 1.93 Å
O ×4 at 0.6804 0.8225 0.3642; neighbours 1 S at 1.49 Å, 1 Nb at 2.08 Å
O ×4 at 0.5667 0.0764 0.3528; neighbours 1 Si at 1.66 Å, 1 Nb at 1.88 Å
O ×4 at 0.7480 0.1222 0.3647; neighbours 1 S at 1.49 Å, 1 Nb at 2.05 Å
O ×4 at 0.5937 0.6276 0.4115; neighbours 1 S at 1.44 Å, 1 Sc at 2.16 Å
O ×4 at 0.5020 0.3192 0.4144; neighbours 1 Si at 1.57 Å, 1 Sc at 1.93 Å
O ×4 at 0.3966 0.6282 0.4037; neighbours 1 S at 1.44 Å, 1 Sc at 2.12 Å
O ×4 at 0.4313 0.3725 0.5927; neighbours 1 Si at 1.69 Å, 1 Nb at 1.81 Å
O ×4 at 0.4751 0.6820 0.5903; neighbours 1 S at 1.50 Å, 1 Nb at 2.02 Å
O ×4 at 0.1112 0.9677 0.6014; neighbours 1 S at 1.49 Å, 1 Nb at 2.08 Å
O ×4 at 0.4294 0.1277 0.7421; neighbours 1 S at 1.44 Å, 1 Sc at 2.16 Å
O ×4 at 0.3485 0.8144 0.7393; neighbours 1 Si at 1.56 Å, 1 Sc at 1.95 Å
O ×4 at 0.2178 0.0590 0.7385; neighbours 1 S at 1.44 Å, 1 Sc at 2.11 Å
O ×4 at 0.2512 0.8794 0.9168; neighbours 1 S at 1.50 Å, 1 Nb at 2.02 Å
O ×4 at 0.2947 0.1748 0.9269; neighbours 1 S at 1.48 Å, 1 Nb at 2.08 Å
O ×4 at 0.4284 0.9517 0.9260; neighbours 1 Si at 1.70 Å, 1 Nb at 1.80 Å
O ×4 at 0.7606 0.0836 0.0760; neighbours 1 Si at 1.56 Å, 1 Sc at 1.97 Å
O ×4 at 0.6589 0.7797 0.0711; neighbours 1 S at 1.45 Å, 1 Sc at 2.11 Å
O ×4 at 0.5599 0.0979 0.0683; neighbours 1 S at 1.44 Å, 1 Sc at 2.13 Å
O ×4 at 0.5866 0.8901 0.2520; neighbours 1 S at 1.50 Å, 1 Nb at 2.01 Å
O ×4 at 0.6597 0.1922 0.2559; neighbours 1 S at 1.51 Å, 1 Nb at 1.98 Å
O ×4 at 0.7594 0.9400 0.2636; neighbours 1 Si at 1.65 Å, 1 Nb at 1.85 Å
Volume 247.1 Å³ per formula unit, formation energy -2.407 eV/atom

LiCrPO5
Space group P2_1/c (No. 14), 32 atoms in the conventional cell
Cell: a = 5.201 Å, b = 9.369 Å, c = 7.323 Å, β = 109.00 °
Li ×4 at 0.9436 0.5996 0.7887; neighbours 6 O at 1.94–2.47 Å
Cr ×4 at 0.5056 0.4179 0.8446; neighbours 6 O at 1.72–2.06 Å
P ×4 at 0.6633 0.1518 0.9568; neighbours 4 O at 1.52–1.55 Å
O ×4 at 0.1719 0.7098 0.0047; neighbours 1 P at 1.53 Å, 1 Li at 1.94 Å, 1 Cr at 2.06 Å
O ×4 at 0.3808 0.2147 0.8404; neighbours 1 P at 1.55 Å, 1 Li at 1.97 Å, 1 Cr at 2.01 Å
O ×4 at 0.7019 0.5498 0.9850; neighbours 2 Cr at 1.72–1.92 Å, 2 Li at 2.25–2.47 Å
O ×4 at 0.3187 0.9206 0.8533; neighbours 1 P at 1.52 Å, 1 Cr at 1.95 Å, 1 Li at 2.20 Å
O ×4 at 0.7609 0.0445 0.8318; neighbours 1 P at 1.55 Å, 1 Cr at 1.96 Å, 1 Li at 2.07 Å
Volume 84.3 Å³ per formula unit, formation energy -2.308 eV/atom

H9PN2O4
Space group P2_1/c (No. 14), 128 atoms in the conventional cell
Cell: a = 11.279 Å, b = 15.214 Å, c = 6.387 Å, β = 90.95 °
P ×4 at 0.6335 0.1068 0.2961; neighbours 4 O at 1.52–1.59 Å
P ×4 at 0.1306 0.1332 0.8234; neighbours 4 O at 1.52–1.60 Å
H ×4 at 0.6982 0.9879 0.1356; neighbours 1 O at 1.00 Å
H ×4 at 0.1382 0.2472 0.0419; neighbours 1 O at 1.00 Å
H ×4 at 0.5083 0.7660 0.2288; neighbours 1 N at 1.04 Å
H ×4 at 0.6240 0.8356 0.2393; neighbours 1 N at 1.03 Å
H ×4 at 0.4861 0.8706 0.3035; neighbours 1 N at 1.03 Å
H ×4 at 0.5171 0.8472 0.0517; neighbours 1 N at 1.03 Å
H ×4 at 0.9992 0.0988 0.4468; neighbours 1 N at 1.04 Å
H ×4 at 0.0236 0.1278 0.1946; neighbours 1 N at 1.02 Å
H ×4 at 0.9843 0.0232 0.2561; neighbours 1 N at 1.03 Å
H ×4 at 0.8859 0.1066 0.2706; neighbours 1 N at 1.04 Å
H ×4 at 0.7398 0.1390 0.6956; neighbours 1 N at 1.04 Å
H ×4 at 0.7758 0.1577 0.9516; neighbours 1 N at 1.04 Å
H ×4 at 0.8836 0.1503 0.7716; neighbours 1 N at 1.03 Å
H ×4 at 0.7878 0.2380 0.7735; neighbours 1 N at 1.03 Å
H ×4 at 0.2610 0.0751 0.2024; neighbours 1 N at 1.04 Å
H ×4 at 0.2711 0.1137 0.4531; neighbours 1 N at 1.03 Å
H ×4 at 0.3322 0.0155 0.3913; neighbours 1 N at 1.04 Å
H ×4 at 0.3922 0.1091 0.3004; neighbours 1 N at 1.04 Å
N ×4 at 0.5346 0.8308 0.2060; neighbours 4 H at 1.03 Å
N ×4 at 0.9745 0.0891 0.2911; neighbours 4 H at 1.02–1.04 Å
N ×4 at 0.7978 0.1711 0.7980; neighbours 4 H at 1.03 Å
N ×4 at 0.3129 0.0785 0.3376; neighbours 4 H at 1.03 Å
O ×4 at 0.6222 0.0142 0.1833; neighbours 1 H at 1.00 Å, 1 P at 1.59 Å
O ×4 at 0.7478 0.1504 0.2238; neighbours 1 P at 1.53 Å
O ×4 at 0.6356 0.0910 0.5321; neighbours 1 P at 1.53 Å
O ×4 at 0.5231 0.1576 0.2273; neighbours 1 P at 1.52 Å
O ×4 at 0.0786 0.2070 0.9757; neighbours 1 H at 1.00 Å, 1 P at 1.60 Å
O ×4 at 0.0202 0.0966 0.7147; neighbours 1 P at 1.52 Å
O ×4 at 0.1924 0.0646 0.9590; neighbours 1 P at 1.52 Å
O ×4 at 0.2156 0.1775 0.6723; neighbours 1 P at 1.53 Å
Volume 137.0 Å³ per formula unit, formation energy -1.101 eV/atom


Crystal structures (±0.05 eV per atom)

IrBiTe
Space group P2_13 (No. 198), 12 atoms in the conventional cell
Cell: a = 6.495 Å
Bi ×4 at 0.6315 0.3685 0.8685; neighbours 3 Ir at 2.72 Å, 1 Te at 2.89 Å
Te ×4 at 0.3743 0.6257 0.1257; neighbours 3 Ir at 2.65 Å, 1 Bi at 2.89 Å
Ir ×4 at 0.9933 0.0067 0.5067; neighbours 3 Te at 2.65 Å, 3 Bi at 2.72 Å
Volume 68.5 Å³ per formula unit, formation energy -0.83 eV per formula unit

Li35Ru12O48
Space group C2 (No. 5), 190 atoms in the conventional cell
Cell: a = 16.537 Å, b = 11.677 Å, c = 9.672 Å, β = 115.78 °
Li ×4 at 0.1668 0.0661 0.6676; neighbours 6 O at 2.03–2.18 Å
Li ×4 at 0.1674 0.9345 0.1682; neighbours 6 O at 2.02–2.19 Å
Li ×4 at 0.2490 0.1884 0.5020; neighbours 6 O at 2.05–2.09 Å
Li ×4 at 0.2496 0.8114 0.9984; neighbours 6 O at 2.05–2.12 Å
Li ×4 at 0.3399 0.0676 0.3367; neighbours 6 O at 2.01–2.29 Å
Li ×4 at 0.3389 0.2988 0.3419; neighbours 6 O at 2.00–2.35 Å
Li ×4 at 0.3333 0.8051 0.3324; neighbours 6 O at 2.03–2.22 Å
Li ×4 at 0.3340 0.1964 0.8340; neighbours 6 O at 2.03–2.24 Å
Li ×4 at 0.3324 0.9334 0.8321; neighbours 6 O at 2.03–2.19 Å
Li ×4 at 0.3324 0.6956 0.8326; neighbours 6 O at 2.04–2.22 Å
Li ×4 at 0.4188 0.3096 0.6653; neighbours 6 O at 2.03–2.16 Å
Li ×4 at 0.4168 0.8108 0.6665; neighbours 6 O at 2.04–2.12 Å
Li ×4 at 0.4184 0.1901 0.1728; neighbours 6 O at 2.01–2.14 Å
Li ×4 at 0.4160 0.6897 0.1651; neighbours 6 O at 2.04–2.12 Å
Li ×2 at 0.5000 0.4269 0.5000; neighbours 6 O at 1.99–2.18 Å
Li ×2 at 0.5000 0.6955 0.5000; neighbours 6 O at 2.03–2.22 Å
Li ×2 at 0.5000 0.9352 0.5000; neighbours 6 O at 2.06–2.18 Å
Li ×2 at 0.5000 0.5680 0.0000; neighbours 6 O at 2.03–2.19 Å
Li ×2 at 0.5000 0.3044 0.0000; neighbours 6 O at 2.03–2.23 Å
Li ×2 at 0.5000 0.0669 0.0000; neighbours 6 O at 2.03–2.18 Å
Li ×2 at 0.5000 0.8055 0.0000; neighbours 6 O at 2.03–2.20 Å
Ru ×4 at 0.0829 0.0722 0.3332; neighbours 6 O at 1.86–2.05 Å
Ru ×4 at 0.0841 0.9297 0.8361; neighbours 6 O at 1.83–2.07 Å
Ru ×4 at 0.2499 0.9280 0.5004; neighbours 6 O at 1.86–2.05 Å
Ru ×4 at 0.2511 0.0731 0.0019; neighbours 6 O at 1.87–2.05 Å
Ru ×4 at 0.4170 0.0729 0.6653; neighbours 6 O at 1.83–2.07 Å
Ru ×4 at 0.4172 0.9271 0.1657; neighbours 6 O at 1.87–2.05 Å
O ×4 at 0.1295 0.9434 0.4931; neighbours 2 Ru at 1.97–2.05 Å, 4 Li at 2.09–2.22 Å
O ×4 at 0.2026 0.0560 0.3404; neighbours 2 Ru at 1.96–2.05 Å, 4 Li at 2.07–2.29 Å
O ×4 at 0.1318 0.0590 0.9974; neighbours 2 Ru at 1.96–2.07 Å, 4 Li at 2.08–2.19 Å
O ×4 at 0.2137 0.8201 0.3425; neighbours 1 Ru at 1.87 Å, 5 Li at 2.02–2.16 Å
O ×4 at 0.2038 0.9458 0.8421; neighbours 2 Ru at 1.96–2.04 Å, 4 Li at 2.07–2.35 Å
O ×4 at 0.2142 0.1813 0.8444; neighbours 1 Ru at 1.87 Å, 5 Li at 2.03–2.12 Å
O ×4 at 0.2860 0.8190 0.6562; neighbours 1 Ru at 1.86 Å, 5 Li at 2.03–2.12 Å
O ×4 at 0.2964 0.0549 0.6608; neighbours 2 Ru at 1.99–2.04 Å, 4 Li at 2.06–2.24 Å
O ×4 at 0.2889 0.1812 0.1598; neighbours 1 Ru at 1.87 Å, 5 Li at 2.03–2.10 Å
O ×4 at 0.3699 0.9438 0.5064; neighbours 2 Ru at 1.97–2.05 Å, 4 Li at 2.08–2.22 Å
O ×4 at 0.2974 0.9443 0.1607; neighbours 2 Ru at 1.97–2.05 Å, 4 Li at 2.10–2.21 Å
O ×4 at 0.3755 0.1794 0.5109; neighbours 1 Ru at 1.83 Å, 4 Li at 2.01–2.06 Å
O ×4 at 0.3802 0.6802 0.5088; neighbours 1 Ru at 1.87 Å, 5 Li at 2.03–2.12 Å
O ×4 at 0.3702 0.0559 0.0063; neighbours 2 Ru at 1.96–2.05 Å, 4 Li at 2.09–2.23 Å
O ×4 at 0.4522 0.3235 0.3187; neighbours 1 Ru at 1.83 Å, 4 Li at 1.99–2.08 Å
O ×4 at 0.4531 0.8187 0.3230; neighbours 1 Ru at 1.87 Å, 5 Li at 2.03–2.11 Å
O ×4 at 0.3797 0.3210 0.0072; neighbours 1 Ru at 1.86 Å, 5 Li at 2.02–2.12 Å
O ×4 at 0.3794 0.8188 0.0073; neighbours 1 Ru at 1.87 Å, 5 Li at 2.03–2.11 Å
O ×4 at 0.4629 0.5572 0.3255; neighbours 2 Ru at 1.96–2.05 Å, 4 Li at 2.09–2.22 Å
O ×4 at 0.4631 0.0526 0.3237; neighbours 2 Ru at 1.95–2.01 Å, 3 Li at 2.06–2.10 Å
O ×4 at 0.4532 0.6810 0.8233; neighbours 1 Ru at 1.86 Å, 5 Li at 2.03–2.12 Å
O ×4 at 0.4537 0.1807 0.8236; neighbours 1 Ru at 1.87 Å, 5 Li at 2.03–2.11 Å
O ×4 at 0.4637 0.4455 0.8282; neighbours 2 Ru at 1.97–2.04 Å, 4 Li at 2.07–2.23 Å
O ×4 at 0.4635 0.9431 0.8277; neighbours 2 Ru at 1.96–2.07 Å, 4 Li at 2.09–2.20 Å
Volume 840.9 Å³ per formula unit, formation energy -163.56 eV per formula unit

Ho6W4Al43
Space group P6_3/mcm (No. 193), 106 atoms in the conventional cell
Cell: a = 10.942 Å, c = 17.589 Å
Ho ×12 at 0.4684 0.0000 0.4043; neighbours 15 Al at 3.04–3.38 Å, 1 Ho at 3.44 Å, 1 W at 3.47 Å
Al ×24 at 0.2365 0.3951 0.3374; neighbours 7 Al at 2.69–3.01 Å, 1 W at 2.72 Å, 2 Ho at 3.04–3.29 Å
Al ×12 at 0.8389 0.0000 0.8864; neighbours 2 W at 2.66 Å, 7 Al at 2.71–2.94 Å, 1 Ho at 3.38 Å
Al ×12 at 0.7446 0.0000 0.4698; neighbours 9 Al at 2.71–2.99 Å, 1 W at 2.85 Å, 2 Ho at 3.22–3.23 Å
Al ×12 at 0.4479 0.5947 0.2500; neighbours 1 W at 2.67 Å, 7 Al at 2.73–2.82 Å, 2 Ho at 3.05 Å
Al ×12 at 0.2470 0.4940 0.5000; neighbours 6 Al at 2.71–2.83 Å, 4 Ho at 3.08–3.38 Å
Al ×8 at 0.3333 0.6667 0.3742; neighbours 9 Al at 2.69–2.82 Å, 3 Ho at 3.22 Å
Al ×6 at 0.8519 0.0000 0.2500; neighbours 2 W at 2.56 Å, 10 Al at 2.81–2.94 Å
W ×6 at 0.2700 0.0000 0.2500; neighbours 10 Al at 2.56–2.72 Å, 2 Ho at 3.47 Å
W ×2 at 0.0000 0.0000 0.5000; neighbours 12 Al at 2.66–2.85 Å
Volume 911.8 Å³ per formula unit, formation energy -15.82 eV per formula unit

LiMn3B3O9
Space group P-1 (No. 2), 32 atoms in the conventional cell
Cell: a = 5.531 Å, b = 7.851 Å, c = 8.773 Å, α = 108.21 °, β = 103.34 °, γ = 100.02 °
Li ×2 at 0.0925 0.8100 0.7826; neighbours 4 O at 1.89–2.02 Å
Mn ×2 at 0.9757 0.7867 0.0977; neighbours 5 O at 1.83–2.06 Å
Mn ×2 at 0.5153 0.8727 0.3234; neighbours 6 O at 1.88–2.44 Å
Mn ×2 at 0.6996 0.4418 0.4163; neighbours 5 O at 1.98–2.22 Å
B ×2 at 0.7497 0.4763 0.7771; neighbours 3 O at 1.34–1.40 Å
B ×2 at 0.9735 0.1979 0.5608; neighbours 3 O at 1.35–1.40 Å
B ×2 at 0.3843 0.1135 0.1139; neighbours 3 O at 1.33–1.41 Å
O ×2 at 0.8964 0.6517 0.8620; neighbours 1 B at 1.34 Å, 1 Li at 1.90 Å, 1 Mn at 1.91 Å
O ×2 at 0.5815 0.4112 0.6182; neighbours 1 B at 1.36 Å, 3 Mn at 2.09–2.44 Å
O ×2 at 0.0135 0.3073 0.4719; neighbours 1 B at 1.35 Å, 1 Li at 2.02 Å, 2 Mn at 2.08–2.22 Å
O ×2 at 0.2435 0.6644 0.1568; neighbours 1 B at 1.40 Å, 2 Mn at 1.93–1.96 Å
O ×2 at 0.7353 0.0715 0.5163; neighbours 1 B at 1.39 Å, 2 Mn at 1.88–2.19 Å
O ×2 at 0.1579 0.2151 0.7076; neighbours 1 B at 1.40 Å, 2 Mn at 2.01–2.09 Å
O ×2 at 0.6873 0.0016 0.8019; neighbours 1 B at 1.39 Å, 2 Mn at 1.98–2.06 Å
O ×2 at 0.2277 0.0636 0.9475; neighbours 1 B at 1.41 Å, 1 Mn at 1.83 Å, 1 Li at 1.95 Å
O ×2 at 0.5931 0.2575 0.1836; neighbours 1 B at 1.33 Å, 1 Li at 1.89 Å, 1 Mn at 1.98 Å
Volume 169.7 Å³ per formula unit, formation energy -37.25 eV per formula unit